## Isostructural M5Ge3, M = Cr, Mo and W, I4/mcm (No. 140) (computed, from a machine-learned potential, ±5 kJ/mol per atom)

compound: Cr5Ge3, Mo5Ge3, W5Ge3
a (Å): 9.352, 9.809, 9.788
c (Å): 4.755, 4.970, 5.023
volume per formula unit (Å³): 104.0, 119.6, 120.3
formation energy (kJ/mol): -24, -126, 119


## Relaxed crystal structures (±0.05 eV per atom)

### SmGe
Space group Cmcm (No. 63), 8 atoms in the conventional cell
Cell: a = 4.341 Å, b = 10.848 Å, c = 3.999 Å
Sm ×4 at 0.5000 0.6396 0.2500
Ge ×4 at 0.5000 0.9195 0.2500
Volume 47.1 Å³ per formula unit, formation energy -1.95 eV per formula unit

---

### SmTiGe
Space group P4/nmm (No. 129), 6 atoms in the conventional cell, origin choice 2
Cell: a = 4.076 Å, c = 7.772 Å
Sm ×2 at 0.2500 0.2500 0.3473
Ti ×2 at 0.7500 0.2500 0.0000
Ge ×2 at 0.7500 0.7500 0.2336
Volume 64.6 Å³ per formula unit, formation energy -2.23 eV per formula unit
Same arrangement of atoms: GdTiGe, YTiGe, DyScSb

---

### SmZnGe
Space group P6_3/mmc (No. 194), 12 atoms in the conventional cell
Cell: a = 4.233 Å, c = 15.971 Å
Sm ×2 at 0.0000 0.0000 0.7500
Sm ×2 at 0.0000 0.0000 0.5000
Zn ×4 at 0.6667 0.3333 0.6438
Ge ×4 at 0.6667 0.3333 0.1156
Volume 62.0 Å³ per formula unit, formation energy -2.34 eV per formula unit
Same arrangement of atoms: TmNiAs, ErNiAs, YbGaGe, ErZnGe

---

### Sm2Zn6Ge3
Space group P-62m (No. 189), 11 atoms in the conventional cell
Cell: a = 7.558 Å, c = 4.037 Å
Sm ×2 at 0.6667 0.3333 0.0000
Zn ×3 at 0.7121 0.0000 0.5000
Zn ×3 at 0.1907 0.0000 0.0000
Ge ×3 at 0.3838 0.0000 0.5000
Volume 199.7 Å³ per formula unit, formation energy -5.25 eV per formula unit
Same arrangement of atoms: Pr2Zn6Ge3, Nd2Zn6Ge3, Gd2Zn6Ge3, Ce2Zn6Ge3

---

### Sn3Ge
Space group Pm-3m (No. 221), 4 atoms in the conventional cell
Cell: a = 4.610 Å
Sn ×3 at 0.5000 0.0000 0.0000
Ge ×1 at 0.5000 0.5000 0.5000
Volume 98.0 Å³ per formula unit, formation energy 0.82 eV per formula unit
Same arrangement of atoms: Hg3F

---

### SnGe3
Space group Cm (No. 8), 8 atoms in the conventional cell
Cell: a = 5.883 Å, b = 5.273 Å, c = 6.072 Å, β = 118.83 °
Sn ×2 at 0.1628 0.0000 0.0783
Ge ×2 at 0.6005 0.5000 0.5135
Ge ×2 at 0.1607 0.5000 0.5096
Ge ×2 at 0.5758 0.0000 0.8986
Volume 82.5 Å³ per formula unit, formation energy 0.90 eV per formula unit

---

### Sn3Ge
Space group Fm-3m (No. 225), 16 atoms in the conventional cell
Cell: a = 7.282 Å
Sn ×8 at 0.7500 0.2500 0.7500
Sn ×4 at 0.5000 0.5000 0.5000
Ge ×4 at 0.5000 0.0000 0.5000
Volume 96.6 Å³ per formula unit, formation energy 0.81 eV per formula unit
Same arrangement of atoms: CoPb3, Ga3Si, MgTl3, InSb3

---

### Sn2GeTe3
Space group Pm (No. 6), 24 atoms in the conventional cell
Cell: a = 11.782 Å, b = 4.266 Å, c = 14.056 Å, β = 90.12 °
Sn ×1 at 0.1133 0.5000 0.3595
Sn ×1 at 0.1116 0.5000 0.6986
Sn ×1 at 0.3925 0.0000 0.1932
Sn ×1 at 0.3903 0.0000 0.5282
Sn ×1 at 0.3898 0.0000 0.8613
Sn ×1 at 0.8855 0.0000 0.3042
Sn ×1 at 0.8846 0.0000 0.6393
Sn ×1 at 0.8893 0.0000 0.9734
Ge ×1 at 0.6212 0.5000 0.1316
Ge ×1 at 0.6192 0.5000 0.4648
Ge ×1 at 0.6191 0.5000 0.7993
Ge ×1 at 0.1271 0.5000 0.0301
Te ×1 at 0.8507 0.5000 0.1623
Te ×1 at 0.8485 0.5000 0.4972
Te ×1 at 0.8483 0.5000 0.8317
Te ×1 at 0.3583 0.5000 0.3357
Te ×1 at 0.3575 0.5000 0.6714
Te ×1 at 0.3562 0.5000 0.0046
Te ×1 at 0.1421 0.0000 0.1597
Te ×1 at 0.1401 0.0000 0.5023
Te ×1 at 0.1395 0.0000 0.8417
Te ×1 at 0.6385 0.0000 0.3363
Te ×1 at 0.6375 0.0000 0.6707
Te ×1 at 0.6392 0.0000 0.0031
Volume 176.6 Å³ per formula unit, formation energy -1.20 eV per formula unit


## Isostructural MGe3, M = Tb, Dy, Ho, Er and Tm, Cmcm (No. 63) (±0.05 eV/atom)

- TbGe3: a 4.000 Å, b 20.806 Å, c 3.894 Å, volume per formula unit 81.0 Å³, M–Ge distance 2.94 Å, energy of formation -0.512 eV/atom
- DyGe3: a 3.994 Å, b 20.706 Å, c 3.887 Å, volume per formula unit 80.4 Å³, M–Ge distance 2.93 Å, energy of formation -0.508 eV/atom
- HoGe3: a 3.986 Å, b 20.599 Å, c 3.880 Å, volume per formula unit 79.7 Å³, M–Ge distance 2.92 Å, energy of formation -0.508 eV/atom
- ErGe3: a 3.978 Å, b 20.489 Å, c 3.875 Å, volume per formula unit 79.0 Å³, M–Ge distance 2.91 Å, energy of formation -0.504 eV/atom
- TmGe3: a 3.972 Å, b 20.399 Å, c 3.866 Å, volume per formula unit 78.3 Å³, M–Ge distance 2.90 Å, energy of formation -0.485 eV/atom


## AXGe, space group Pnma: volume per formula unit in Å³ (±2%)

| A \ X | Co | Rh | Ir |
| --- | --- | --- | --- |
| Sm |  | 56.8 | 56.9 |
| Gd |  | 56.2 | 56.1 |
| Tb |  | 55.4 | 55.4 |
| Dy | 51.8 | 54.8 | 54.8 |
| Ho | 51.3 | 54.4 | 54.3 |
| Er | 50.8 | 53.9 | 53.8 |
| Tm | 50.4 | 53.5 | 53.4 |
| Lu | 49.6 | 52.6 | 52.6 |